# Relaxed crystal structures (computed, machine-learned potential, ±0.03 eV/atom)

Cs3Cl5O
Space group P6_3 (No. 173), 18 atoms in the conventional cell
Cell: a = 9.960 Å, c = 6.520 Å
Cs ×6 at 0.6173 0.6357 0.2524
Cl ×2 at 0.6667 0.3333 0.4470
Cl ×2 at 0.3333 0.6667 0.5596
Cl ×6 at 0.2457 0.2354 0.2525
O ×2 at 0.0000 0.0000 0.3684
Volume 280.1 Å³ per formula unit, formation energy -1.140 eV/atom

CsReCl4O2
Space group P2_1/c (No. 14), 32 atoms in the conventional cell
Cell: a = 6.575 Å, b = 10.200 Å, c = 11.644 Å, β = 92.15 °
Cs ×4 at 0.6863 0.1116 0.1515
Re ×4 at 0.1764 0.1876 0.4468
Cl ×4 at 0.9770 0.8236 0.1911
Cl ×4 at 0.3798 0.0994 0.5930
Cl ×4 at 0.8156 0.8875 0.9334
Cl ×4 at 0.4988 0.2156 0.8828
O ×4 at 0.9536 0.3518 0.0076
O ×4 at 0.2121 0.4368 0.8529
Volume 195.1 Å³ per formula unit, formation energy -1.377 eV/atom